Mixtures of solids and their lowest-energy products at 0 K (calculated)

Pr2Te3 + MgTe: no products of lower energy found
RuBr3 + TiBr4: no products of lower energy found
3 PbF4 + 4 Cr = 3 Pb + 4 CrF3   -19.55 ± 0.4 eV


Pr2Te3 + Mn: no products of lower energy found
SrI2 + HfI4: no products of lower energy found


Pr2Te3 + 3 Sr ⟶ 2 Pr + 3 SrTe   -3.53 ± 0.3 eV
CaBr2 + PmBr3: no products of lower energy found
SiCl4 + TlCl: no products of lower energy found
8 Al2S3 + 4 CuS ⟶ 2 S + 3 CuAl5S8 + CuAlS2   -2.02 ± 1.4 eV
TmCl3 + SnCl2: no products of lower energy found
AsBr3 + RbBr: no products of lower energy found


Pr2Te3 + W: no products of lower energy found
PF5 + XeF6: no products of lower energy found
MnCl2 + AuCl3: no products of lower energy found
ZnCl2 + Cd: no products of lower energy found


Pr2Te3 + PbTe: no products of lower energy found
AlBr3 + InBr3: no products of lower energy found
TmBr3 + Ag: no products of lower energy found


Pr2Te3 + Rb2Te: no products of lower energy found
AgF + RuF3: no products of lower energy found
BaO + Tb2O3 → BaTb2O4   -0.25 ± 0.12 eV


Relaxed crystal structures (±0.7 kcal/mol per atom)

Pr4Te3N2
Space group Pnma (No. 62), 36 atoms in the conventional cell
Cell: a = 7.295 Å, b = 11.534 Å, c = 11.339 Å
Pr ×8 at 0.3509 0.5510 0.1099; neighbours 2 N at 2.27–2.36 Å, 5 Te at 3.29–3.48 Å
Pr ×4 at 0.5900 0.2500 0.1596; neighbours 2 N at 2.32 Å, 4 Te at 3.21–3.27 Å
Pr ×4 at 0.7208 0.2500 0.5290; neighbours 2 N at 2.31 Å, 6 Te at 3.10–4.12 Å
Te ×4 at 0.4171 0.2500 0.7286; neighbours 6 Pr at 3.10–3.39 Å
Te ×8 at 0.0672 0.5769 0.8641; neighbours 7 Pr at 3.21–4.12 Å
N ×8 at 0.5559 0.6216 0.9662; neighbours 4 Pr at 2.27–2.36 Å
Volume 238.5 Å³ per formula unit, formation energy −365 kcal/mol

Li4Fe3Nb2V3O16
Space group P1 (No. 1), 28 atoms in the conventional cell
Cell: a = 5.881 Å, b = 5.881 Å, c = 9.594 Å, α = 90.09 °, β = 90.37 °, γ = 119.99 °
Li ×1 at 0.6674 0.3336 0.0982; neighbours 4 O at 1.95–1.98 Å
Li ×1 at 0.0016 0.0016 0.0096; neighbours 4 O at 1.79–1.97 Å
Li ×1 at 0.0010 0.0005 0.5103; neighbours 4 O at 1.79–1.98 Å
Li ×1 at 0.3345 0.6659 0.5985; neighbours 4 O at 1.96 Å
Nb ×1 at 0.6706 0.3373 0.5058; neighbours 6 O at 1.91–2.12 Å
Nb ×1 at 0.3376 0.6702 0.0056; neighbours 6 O at 1.91–2.13 Å
V ×1 at 0.8232 0.1691 0.7835; neighbours 6 O at 1.94–2.10 Å
V ×1 at 0.1660 0.3435 0.2840; neighbours 6 O at 1.94–2.11 Å, 1 V at 2.85 Å
V ×1 at 0.6537 0.8231 0.2835; neighbours 6 O at 1.94–2.10 Å, 1 V at 2.85 Å
Fe ×1 at 0.3420 0.1736 0.7828; neighbours 6 O at 1.93–2.13 Å
Fe ×1 at 0.8318 0.6546 0.7825; neighbours 6 O at 1.95–2.13 Å
Fe ×1 at 0.1779 0.8341 0.2825; neighbours 6 O at 1.95–2.14 Å
O ×1 at 0.3338 0.1711 0.4084; neighbours 1 Nb at 1.95 Å, 1 Li at 1.96 Å, 1 Fe at 2.09 Å, 1 V at 2.10 Å
O ×1 at 0.5182 0.4802 0.6551; neighbours 1 Li at 1.96 Å, 2 Fe at 2.00 Å, 1 Nb at 2.08 Å
O ×1 at 0.6687 0.3337 0.8944; neighbours 1 V at 1.95 Å, 1 Li at 1.95 Å, 2 Fe at 1.96 Å
O ×1 at 0.9975 0.0001 0.6965; neighbours 1 Li at 1.79 Å, 2 Fe at 1.93 Å, 1 V at 1.94 Å
O ×1 at 0.9965 0.0001 0.1958; neighbours 1 Li at 1.79 Å, 2 V at 1.94 Å, 1 Fe at 1.95 Å
O ×1 at 0.8331 0.6629 0.4083; neighbours 1 Nb at 1.91 Å, 1 Li at 1.97 Å, 1 V at 2.10 Å, 1 Fe at 2.14 Å
O ×1 at 0.5220 0.0364 0.6573; neighbours 1 V at 1.95 Å, 1 Li at 1.97 Å, 1 Fe at 2.02 Å, 1 Nb at 2.12 Å
O ×1 at 0.9640 0.4800 0.6533; neighbours 1 Li at 1.96 Å, 1 Fe at 2.00 Å, 1 V at 2.02 Å, 1 Nb at 2.05 Å
O ×1 at 0.1675 0.8321 0.9092; neighbours 1 Nb at 1.92 Å, 1 Li at 1.96 Å, 2 Fe at 2.09–2.13 Å
O ×1 at 0.8255 0.1608 0.4067; neighbours 1 Nb at 1.94 Å, 1 Li at 1.98 Å, 2 V at 2.08–2.11 Å
O ×1 at 0.0375 0.5141 0.1582; neighbours 1 V at 1.95 Å, 1 Li at 1.97 Å, 1 Fe at 2.02 Å, 1 Nb at 2.13 Å
O ×1 at 0.4798 0.9638 0.1540; neighbours 1 Li at 1.96 Å, 1 Fe at 1.98 Å, 1 V at 2.03 Å, 1 Nb at 2.06 Å
O ×1 at 0.3367 0.6676 0.3946; neighbours 2 V at 1.94–1.96 Å, 1 Li at 1.96 Å, 1 Fe at 1.97 Å
O ×1 at 0.1631 0.3351 0.9083; neighbours 1 Nb at 1.94 Å, 1 Li at 1.96 Å, 1 V at 2.10 Å, 1 Fe at 2.11 Å
O ×1 at 0.4852 0.5232 0.1572; neighbours 2 V at 1.95–2.04 Å, 1 Li at 1.98 Å, 1 Nb at 2.09 Å
O ×1 at 0.6633 0.8312 0.9083; neighbours 1 Nb at 1.91 Å, 1 Li at 1.97 Å, 1 V at 2.10 Å, 1 Fe at 2.13 Å
Volume 287.4 Å³ per formula unit, formation energy −1542 kcal/mol


Crystal structures of PrTe (±1.3 kJ/mol)

a) Pm-3m, 56.1 Å³ per formula unit, energy above the lowest 17.5 kJ/mol; a = 3.827 Å
   Pr (0.000, 0.000, 0.000): 8 Te at 3.31 Å, 6 Pr at 3.83 Å
   Te (0.500, 0.500, 0.500): 8 Pr at 3.31 Å

b) Fm-3m, 61.8 Å³ per formula unit, energy above the lowest 0.0 kJ/mol; a = 6.276 Å
   Pr (0.000, 0.000, 0.500): 6 Te at 3.14 Å, 12 Pr at 4.44 Å
   Te (0.000, 0.000, 0.000): 6 Pr at 3.14 Å


Crystal structures of Pr2SiTeO4 (±5 kJ/mol)

a) Pbcm, 126.3 Å³ per formula unit, relative energy 0.0 kJ/mol
   Pr: 6 O at 2.50–2.52 Å, 4 Te at 3.34–3.62 Å
   Pr: 6 O at 2.46–2.59 Å, 3 Te at 3.17–3.33 Å
   Si: 4 O at 1.63–1.64 Å
   Te: 7 Pr at 3.17–3.62 Å
   O: 1 Si at 1.63 Å, 3 Pr at 2.51–2.59 Å
   O: 1 Si at 1.64 Å, 3 Pr at 2.46–2.50 Å

b) P2_1/c, 136.0 Å³ per formula unit, relative energy 13.1 kJ/mol
   Pr: 4 O at 2.49–2.53 Å, 4 Te at 3.18–3.40 Å
   Pr: 8 O at 2.36–2.98 Å, 2 Te at 3.28–4.15 Å
   Si: 4 O at 1.61–1.64 Å
   Te: 6 Pr at 3.18–4.15 Å
   O: 1 Si at 1.63 Å, 3 Pr at 2.43–2.68 Å
   O: 1 Si at 1.62 Å, 3 Pr at 2.42–2.69 Å
   O: 1 Si at 1.61 Å, 3 Pr at 2.36–2.98 Å
   O: 1 Si at 1.64 Å, 3 Pr at 2.49–2.56 Å


Mixtures of solids and their lowest-energy products at 0 K

Pr2Te3 + CdTe: no products of lower energy found

ZnO + Sm2O3: no products of lower energy found

PaBr5 + BBr3: no products of lower energy found

6 GaN + 7 Tb -> TbGa6 + 6 TbN
Formation energies (kJ/mol): GaN -131.9; Tb 0.0; TbGa6 -262.5; TbN -352.7.
ΔE = 1×(-262.5) + 6×(-352.7) − 6×(-131.9) − 7×(0.0) ≈ -1587 ± 150 kJ/mol

PrCl3 + Mo: no products of lower energy found

2 SbF5 + 5 Sn -> 2 Sb + 5 SnF2
Formation energies (kJ/mol): SbF5 -1347.1; Sn 0.0; Sb 0.0; SnF2 -682.3.
ΔE = 2×(0.0) + 5×(-682.3) − 2×(-1347.1) − 5×(0.0) ≈ -717 ± 30 kJ/mol

SrTe + As2Te3: no products of lower energy found

HgCl2 + CdCl2: no products of lower energy found

ReCl4 + LuCl3: no products of lower energy found

DyCl3 + 2 BaCl2 -> Ba2DyCl7
Formation energies (kJ/mol): DyCl3 -1012.6; BaCl2 -865.1; Ba2DyCl7 -2768.5.
ΔE = 1×(-2768.5) − 1×(-1012.6) − 2×(-865.1) ≈ -26 ± 7 kJ/mol